Nd3EGaS7, E = Mn, Fe, Co and Ni, space group P6_3 (No. 173) (computed, ±0.03 eV per atom)

| compound | a (Å) | c (Å) | volume per formula unit (Å³) | E–S distance (Å) | formation energy from the elements (eV per formula unit) |
| --- | --- | --- | --- | --- | --- |
| Nd3MnGaS7 | 9.913 | 6.036 | 256.8 | 2.55 | −22.90 |
| Nd3FeGaS7 | 9.853 | 6.033 | 253.6 | 2.50 | −21.69 |
| Nd3CoGaS7 | 9.828 | 6.021 | 251.8 | 2.47 | −21.48 |
| Nd3NiGaS7 | 9.768 | 6.094 | 251.8 | 2.44 | −21.55 |

---

MNi, M = Cr, Mn, Fe, Co and Cu, space group R-3m (No. 166) (±0.05 eV/atom)

compound  a (Å)  c (Å)   volume per formula unit (Å³)  shortest distance from M (Å)  formation energy (eV/atom)
CrNi      2.505  12.514  22.7                          2.51                          0.172
MnNi      2.650  12.194  24.7                          2.54                          -0.011
FeNi      2.511  12.358  22.5                          2.51                          -0.005
CoNi      2.467  12.208  21.5                          2.47                          0.005
CuNi      2.491  12.333  22.1                          2.49                          0.020

---

ZCo, Z = Sc, Ti, V, Mn, Fe and Ni, space group Pm-3m (No. 221) (±1.2 kcal/mol per atom)

{"compound": "ScCo", "a (Å)": "3.130", "volume per formula unit (Å³)": "30.7", "Z–Co distance (Å)": "2.71", "formation energy (kcal/mol)": "−18"}
{"compound": "TiCo", "a (Å)": "2.985", "volume per formula unit (Å³)": "26.6", "Z–Co distance (Å)": "2.58", "formation energy (kcal/mol)": "−18"}
{"compound": "VCo", "a (Å)": "2.901", "volume per formula unit (Å³)": "24.4", "Z–Co distance (Å)": "2.51", "formation energy (kcal/mol)": "−3"}
{"compound": "MnCo", "a (Å)": "2.866", "volume per formula unit (Å³)": "23.5", "Z–Co distance (Å)": "2.48", "formation energy (kcal/mol)": "−4"}
{"compound": "FeCo", "a (Å)": "2.836", "volume per formula unit (Å³)": "22.8", "Z–Co distance (Å)": "2.46", "formation energy (kcal/mol)": "−5"}
{"compound": "NiCo", "a (Å)": "2.794", "volume per formula unit (Å³)": "21.8", "Z–Co distance (Å)": "2.42", "formation energy (kcal/mol)": "5"}